## Relaxed crystal structures (computed, ±0.05 eV/atom)

### Li4MnFe3P4O16
Space group Pmn2_1 (No. 31), 56 atoms in the conventional cell
Cell: a = 11.979 Å, b = 4.670 Å, c = 10.282 Å
Li ×4; neighbours 6 O at 2.06–2.17 Å
Li ×4; neighbours 6 O at 2.07–2.17 Å
Mn ×2; neighbours 6 O at 2.11–2.25 Å
Fe ×2; neighbours 6 O at 2.05–2.24 Å
Fe ×4; neighbours 6 O at 2.05–2.24 Å
P ×4; neighbours 4 O at 1.52–1.55 Å
P ×2; neighbours 4 O at 1.52–1.55 Å
P ×2; neighbours 4 O at 1.52–1.55 Å
O ×4; neighbours 1 P at 1.54 Å, 2 Li at 2.07–2.08 Å, 1 Fe at 2.10 Å
O ×4; neighbours 1 P at 1.55 Å, 1 Mn at 2.11 Å, 1 Li at 2.15 Å, 1 Fe at 2.21 Å
O ×4; neighbours 1 P at 1.55 Å, 2 Fe at 2.05–2.24 Å, 1 Li at 2.14 Å
O ×2; neighbours 1 P at 1.52 Å, 2 Li at 2.15 Å, 1 Mn at 2.22 Å
O ×2; neighbours 1 P at 1.52 Å, 2 Li at 2.17 Å, 1 Fe at 2.18 Å
O ×2; neighbours 1 P at 1.54 Å, 2 Li at 2.07 Å, 1 Mn at 2.12 Å
O ×2; neighbours 1 P at 1.53 Å, 2 Li at 2.06 Å, 1 Fe at 2.09 Å
O ×4; neighbours 1 P at 1.55 Å, 2 Fe at 2.05–2.24 Å, 1 Li at 2.16 Å
O ×4; neighbours 1 P at 1.55 Å, 1 Fe at 2.06 Å, 1 Li at 2.17 Å, 1 Mn at 2.25 Å
O ×4; neighbours 1 P at 1.52 Å, 2 Li at 2.16 Å, 1 Fe at 2.19 Å
Volume 287.6 Å³ per formula unit, formation energy −2.435 eV/atom

---

### Sr5Sb2As
Space group Pnma (No. 62), 32 atoms in the conventional cell
Cell: a = 13.066 Å, b = 9.807 Å, c = 8.555 Å
Sr ×4; neighbours 1 As at 3.29 Å, 4 Sb at 3.38–3.39 Å, 8 Sr at 3.74–4.34 Å
Sr ×4; neighbours 1 As at 3.08 Å, 4 Sb at 3.46–3.52 Å, 10 Sr at 3.88–4.62 Å
Sr ×8; neighbours 2 As at 3.07–3.27 Å, 3 Sb at 3.48–3.87 Å, 10 Sr at 3.78–4.73 Å
Sr ×4; neighbours 1 As at 3.12 Å, 4 Sb at 3.42–3.47 Å, 10 Sr at 3.74–4.73 Å
Sb ×8; neighbours 9 Sr at 3.38–3.87 Å
As ×4; neighbours 7 Sr at 3.07–3.29 Å
Volume 274.1 Å³ per formula unit, formation energy −1.196 eV/atom

---

### Zr3Cu4Si6
Space group I4/mmm (No. 139), 26 atoms in the conventional cell
Cell: a = 3.706 Å, c = 28.086 Å
Zr ×2; neighbours 8 Si at 2.86 Å, 8 Cu at 3.14 Å, 4 Zr at 3.71 Å
Zr ×4; neighbours 8 Si at 2.74–2.81 Å, 4 Cu at 3.01 Å, 4 Zr at 3.71 Å
Cu ×8; neighbours 4 Si at 2.32–2.43 Å, 4 Cu at 2.62 Å, 4 Zr at 3.01–3.14 Å
Si ×4; neighbours 4 Si at 2.62 Å, 4 Zr at 2.81 Å
Si ×4; neighbours 1 Si at 2.29 Å, 4 Cu at 2.32 Å, 4 Zr at 2.86 Å
Si ×4; neighbours 4 Cu at 2.43 Å, 4 Zr at 2.74 Å
Volume 192.9 Å³ per formula unit, formation energy −0.522 eV/atom

---

### CoWO4
Space group P2/c (No. 13), 12 atoms in the conventional cell
Cell: a = 4.648 Å, b = 5.678 Å, c = 4.924 Å, β = 90.09 °
Co ×2; neighbours 6 O at 2.04–2.13 Å
W ×2; neighbours 6 O at 1.79–2.12 Å
O ×4; neighbours 1 W at 1.79 Å, 2 Co at 2.08–2.13 Å
O ×4; neighbours 2 W at 1.91–2.12 Å, 1 Co at 2.04 Å
Volume 65.0 Å³ per formula unit, formation energy −1.974 eV/atom


## Crystal structures of Mn13Fe11O32 (±9 kcal/mol)

a) P-1, 614.0 Å³ per formula unit, energy above the lowest 0.0 kcal/mol; a = 5.939 Å, b = 6.024 Å, c = 19.871 Å, α = 83.0 °, β = 90.0 °, γ = 60.7 °
   Mn: 4 to 6 O at 1.92–2.21 Å
   Fe: 6 O at 1.98–2.07 Å
   O: 1 to 3 Fe at 1.98–2.07 Å, 1 to 3 Mn at 1.92–2.21 Å

b) P-1, 613.7 Å³ per formula unit, energy above the lowest 2.4 kcal/mol; a = 5.997 Å, b = 6.010 Å, c = 19.898 Å, α = 90.2 °, β = 98.3 °, γ = 119.8 °
   Mn: 4 to 6 O at 1.91–2.20 Å
   Fe: 6 O at 1.97–2.06 Å
   O: 1 to 3 Mn at 1.91–2.20 Å, 1 to 3 Fe at 1.97–2.06 Å


## Relaxed crystal structures (±5 kJ/mol per atom)

### Mn2Fe3Si3O12
Space group I4_1/acd (No. 142), 160 atoms in the conventional cell
Cell: a = 11.735 Å, c = 11.484 Å
Mn ×16; neighbours 6 O at 1.89–2.09 Å
Fe ×16; neighbours 8 O at 2.26–2.33 Å
Fe ×8; neighbours 8 O at 2.20–2.43 Å
Si ×16; neighbours 4 O at 1.63 Å
Si ×8; neighbours 4 O at 1.64 Å
O ×32; neighbours 1 Si at 1.63 Å, 1 Mn at 1.97 Å, 2 Fe at 2.27–2.33 Å
O ×32; neighbours 1 Si at 1.64 Å, 1 Mn at 1.89 Å, 2 Fe at 2.26–2.43 Å
O ×32; neighbours 1 Si at 1.64 Å, 1 Mn at 2.09 Å, 2 Fe at 2.20–2.28 Å
Volume 197.7 Å³ per formula unit, formation energy -4497 kJ/mol
Same arrangement of atoms: Ca3Mn2Si3O12

### Sr2Cu2YFeO7
Space group Ima2 (No. 46), 52 atoms in the conventional cell
Cell: a = 22.797 Å, b = 5.446 Å, c = 5.371 Å
Sr ×8; neighbours 9 O at 2.46–3.07 Å
Y ×4; neighbours 8 O at 2.36–2.43 Å
Fe ×4; neighbours 4 O at 1.85–1.91 Å
Cu ×8; neighbours 5 O at 1.92–2.34 Å
O ×4; neighbours 2 Fe at 1.91 Å, 2 Sr at 2.46 Å
O ×8; neighbours 2 Cu at 1.93 Å, 2 Y at 2.36–2.38 Å, 2 Sr at 2.74 Å
O ×8; neighbours 2 Cu at 1.92 Å, 2 Y at 2.40–2.43 Å, 2 Sr at 2.74–2.78 Å
O ×8; neighbours 1 Fe at 1.85 Å, 1 Cu at 2.34 Å, 4 Sr at 2.50–3.07 Å
Volume 166.7 Å³ per formula unit, formation energy -2944 kJ/mol

### LiEuTl2
Space group Fm-3m (No. 225), 16 atoms in the conventional cell
Cell: a = 7.440 Å
Li ×4; neighbours 8 Tl at 3.22 Å, 6 Eu at 3.72 Å
Eu ×4; neighbours 8 Tl at 3.22 Å, 6 Li at 3.72 Å
Tl ×8; neighbours 4 Li at 3.22 Å, 4 Eu at 3.22 Å
Volume 102.9 Å³ per formula unit, formation energy -152 kJ/mol
Same arrangement of atoms: Mg2DyY, MgLaHg2, HoErHg2, ScPtZn2

### W3AlC4
Space group Pmm2 (No. 25), 8 atoms in the conventional cell
Cell: a = 2.809 Å, b = 2.916 Å, c = 10.073 Å
Al ×1; neighbours 6 C at 2.18–2.32 Å, 4 Al at 2.81–2.92 Å, 4 W at 2.82–3.01 Å
W ×1; neighbours 6 C at 2.17 Å, 14 W at 2.81–4.05 Å, 2 Al at 3.01 Å
W ×1; neighbours 6 C at 2.18 Å, 20 W at 2.81–4.05 Å
W ×1; neighbours 6 C at 2.14–2.20 Å, 14 W at 2.81–4.05 Å, 2 Al at 2.82 Å
C ×1; neighbours 6 W at 2.18 Å
C ×1; neighbours 6 W at 2.18 Å
C ×1; neighbours 2 W at 2.14 Å, 4 Al at 2.18 Å
C ×1; neighbours 4 W at 2.17 Å, 2 Al at 2.32 Å
Volume 82.5 Å³ per formula unit, formation energy 102 kJ/mol

### Pb2VSe2ClO8
Space group P2_1 (No. 4), 28 atoms in the conventional cell
Cell: a = 8.287 Å, b = 5.290 Å, c = 10.663 Å, β = 111.75 °
V ×2; neighbours 6 O at 1.63–2.12 Å
Pb ×2; neighbours 7 O at 2.51–3.02 Å, 1 Cl at 2.98 Å
Pb ×2; neighbours 6 O at 2.48–2.96 Å, 2 Cl at 2.88–3.06 Å
Se ×2; neighbours 3 O at 1.67–1.74 Å
Se ×2; neighbours 3 O at 1.69–1.72 Å
Cl ×2; neighbours 3 Pb at 2.88–3.06 Å
O ×2; neighbours 1 Se at 1.74 Å, 1 V at 1.97 Å, 2 Pb at 3.01 Å
O ×2; neighbours 1 Se at 1.70 Å, 1 V at 2.11 Å, 1 Pb at 2.77 Å
O ×2; neighbours 1 Se at 1.67 Å, 2 Pb at 2.51 Å
O ×2; neighbours 1 Se at 1.72 Å, 3 Pb at 2.48–2.63 Å
O ×2; neighbours 1 Se at 1.69 Å, 3 Pb at 2.57–2.73 Å
O ×2; neighbours 1 Se at 1.69 Å, 1 V at 2.12 Å, 1 Pb at 2.54 Å
O ×2; neighbours 2 V at 1.71–1.98 Å
O ×2; neighbours 1 V at 1.63 Å, 1 Pb at 2.96 Å
Volume 217.1 Å³ per formula unit, formation energy -1928 kJ/mol

### Mg5Al2Se8
Space group P1 (No. 1), 60 atoms in the conventional cell
Cell: a = 9.831 Å, b = 10.037 Å, c = 16.185 Å, α = 98.01 °, β = 90.24 °, γ = 92.75 °
Mg ×1; neighbours 5 Se at 2.49–3.11 Å
Mg ×1; neighbours 4 Se at 2.49–2.69 Å
Mg ×1; neighbours 4 Se at 2.49–2.60 Å
Mg ×1; neighbours 5 Se at 2.56–2.97 Å
Mg ×1; neighbours 5 Se at 2.57–3.13 Å
Mg ×1; neighbours 5 Se at 2.62–2.70 Å
Mg ×1; neighbours 5 Se at 2.60–2.74 Å
Mg ×1; neighbours 4 Se at 2.49–2.66 Å
Mg ×1; neighbours 4 Se at 2.49–2.61 Å
Mg ×1; neighbours 4 Se at 2.49–2.73 Å
Mg ×1; neighbours 5 Se at 2.54–3.13 Å
Mg ×1; neighbours 4 Se at 2.51–2.63 Å
Mg ×1; neighbours 4 Se at 2.56–2.59 Å
Mg ×1; neighbours 5 Se at 2.62–2.89 Å
Mg ×1; neighbours 4 Se at 2.57–2.79 Å
Mg ×1; neighbours 4 Se at 2.50–2.66 Å
Mg ×1; neighbours 4 Se at 2.64–3.05 Å
Mg ×1; neighbours 4 Se at 2.49–2.62 Å
Mg ×1; neighbours 4 Se at 2.64–3.00 Å
Mg ×1; neighbours 3 Se at 2.62–2.67 Å
Al ×1; neighbours 4 Se at 2.36–2.40 Å
Al ×1; neighbours 4 Se at 2.39–2.46 Å
Al ×1; neighbours 3 Se at 2.39–2.55 Å
Al ×1; neighbours 4 Se at 2.38–2.41 Å
Al ×1; neighbours 4 Se at 2.32–2.42 Å
Al ×1; neighbours 5 Se at 2.44–2.60 Å
Al ×1; neighbours 4 Se at 2.34–2.44 Å
Al ×1; neighbours 4 Se at 2.34–2.50 Å
Se ×1; neighbours 1 Se at 2.42 Å, 1 Al at 2.49 Å, 1 Mg at 2.73 Å
Se ×1; neighbours 2 Al at 2.41 Å, 2 Mg at 2.60–2.68 Å
Se ×1; neighbours 1 Al at 2.34 Å, 3 Mg at 2.57–3.11 Å
Se ×1; neighbours 1 Al at 2.35 Å, 3 Mg at 2.60–2.73 Å
Se ×1; neighbours 4 Mg at 2.59–2.88 Å, 1 Al at 2.60 Å
Se ×1; neighbours 1 Al at 2.40 Å, 3 Mg at 2.50–2.65 Å
Se ×1; neighbours 1 Al at 2.39 Å, 4 Mg at 2.62–2.79 Å
Se ×1; neighbours 1 Al at 2.40 Å, 2 Mg at 2.51–2.66 Å
Se ×1; neighbours 1 Al at 2.40 Å, 3 Mg at 2.59–2.70 Å
Se ×1; neighbours 1 Se at 2.38 Å, 3 Mg at 2.53–3.13 Å
Se ×1; neighbours 1 Se at 2.42 Å, 1 Al at 2.50 Å, 2 Mg at 2.85–3.00 Å
Se ×1; neighbours 1 Se at 2.38 Å, 3 Mg at 2.62–2.89 Å
Se ×1; neighbours 1 Al at 2.53 Å, 3 Mg at 2.58–2.61 Å
Se ×1; neighbours 1 Al at 2.35 Å, 2 Mg at 2.49–2.69 Å
Se ×1; neighbours 1 Al at 2.43 Å, 3 Mg at 2.58–3.05 Å
Se ×1; neighbours 2 Al at 2.44 Å, 2 Mg at 2.61–2.73 Å
Se ×1; neighbours 2 Al at 2.40–2.55 Å, 2 Mg at 2.63–2.80 Å
Se ×1; neighbours 1 Al at 2.40 Å, 3 Mg at 2.56–2.69 Å
Se ×1; neighbours 1 Al at 2.41 Å, 3 Mg at 2.64–2.95 Å
Se ×1; neighbours 3 Mg at 2.49–2.54 Å
Se ×1; neighbours 1 Al at 2.36 Å, 3 Mg at 2.55–2.97 Å
Se ×1; neighbours 1 Al at 2.41 Å, 3 Mg at 2.57–2.72 Å
Se ×1; neighbours 1 Al at 2.46 Å, 3 Mg at 2.51–2.74 Å
Se ×1; neighbours 1 Al at 2.32 Å, 2 Mg at 2.62 Å
Se ×1; neighbours 1 Al at 2.43 Å, 3 Mg at 2.56–2.69 Å
Se ×1; neighbours 1 Al at 2.34 Å, 2 Mg at 2.49 Å
Se ×1; neighbours 4 Mg at 2.49–2.65 Å
Se ×1; neighbours 1 Al at 2.39 Å, 2 Mg at 2.50–2.53 Å
Se ×1; neighbours 1 Al at 2.37 Å, 3 Mg at 2.54–2.84 Å
Se ×1; neighbours 1 Al at 2.39 Å, 3 Mg at 2.50–2.73 Å
Se ×1; neighbours 1 Al at 2.38 Å, 2 Mg at 2.49–2.64 Å
Se ×1; neighbours 2 Al at 2.46–2.49 Å, 2 Mg at 2.59–3.13 Å
Volume 394.9 Å³ per formula unit, formation energy -1572 kJ/mol

### BaCaFe4O7
Space group Cc (No. 9), 52 atoms in the conventional cell
Cell: a = 6.407 Å, b = 10.863 Å, c = 10.273 Å, β = 91.29 °
Ba ×4; neighbours 11 O at 2.72–3.63 Å
Ca ×4; neighbours 6 O at 2.31–2.41 Å
Fe ×4; neighbours 4 O at 1.87–1.92 Å
Fe ×4; neighbours 4 O at 1.86–1.95 Å
Fe ×4; neighbours 4 O at 1.91–2.08 Å
Fe ×4; neighbours 4 O at 1.90–2.17 Å
O ×4; neighbours 2 Fe at 1.90–1.91 Å, 1 Ca at 2.31 Å, 2 Ba at 2.74–3.63 Å
O ×4; neighbours 2 Fe at 1.87–1.95 Å, 1 Ca at 2.33 Å, 2 Ba at 3.04–3.20 Å
O ×4; neighbours 2 Fe at 1.86–1.93 Å, 1 Ca at 2.31 Å, 2 Ba at 2.85–3.51 Å
O ×4; neighbours 2 Fe at 1.89 Å, 1 Ca at 2.41 Å, 2 Ba at 2.76–3.55 Å
O ×4; neighbours 2 Fe at 1.87–1.97 Å, 1 Ca at 2.38 Å, 2 Ba at 2.72–3.59 Å
O ×4; neighbours 2 Fe at 1.87–1.93 Å, 1 Ca at 2.35 Å, 1 Ba at 2.72 Å
O ×4; neighbours 4 Fe at 1.92–2.17 Å
Volume 178.7 Å³ per formula unit, formation energy -2640 kJ/mol

### Li2FeP8O24
Space group P1 (No. 1), 35 atoms in the conventional cell
Cell: a = 7.116 Å, b = 7.190 Å, c = 9.563 Å, α = 96.25 °, β = 110.51 °, γ = 110.50 °
Li ×1; neighbours 6 O at 1.89–2.28 Å
Li ×1; neighbours 6 O at 2.00–2.27 Å
Fe ×1; neighbours 6 O at 1.93–2.16 Å
P ×1; neighbours 4 O at 1.47–1.57 Å
P ×1; neighbours 4 O at 1.46–1.63 Å
P ×1; neighbours 4 O at 1.51–1.56 Å
P ×1; neighbours 4 O at 1.47–1.56 Å
P ×1; neighbours 4 O at 1.46–1.62 Å
P ×1; neighbours 4 O at 1.46–1.64 Å
P ×1; neighbours 4 O at 1.45–1.63 Å
P ×1; neighbours 4 O at 1.46–1.59 Å
O ×1; neighbours 1 P at 1.46 Å, 1 Li at 2.03 Å
O ×1; neighbours 2 P at 1.59 Å
O ×1; neighbours 1 P at 1.50 Å, 1 Fe at 2.08 Å, 1 Li at 2.19 Å
O ×1; neighbours 1 P at 1.47 Å, 1 Fe at 2.16 Å, 1 Li at 2.28 Å
O ×1; neighbours 2 P at 1.54–1.63 Å
O ×1; neighbours 2 P at 1.56–1.61 Å
O ×1; neighbours 1 P at 1.51 Å, 1 Li at 2.13 Å
O ×1; neighbours 1 P at 1.45 Å, 1 Li at 2.00 Å
O ×1; neighbours 1 P at 1.57 Å
O ×1; neighbours 2 P at 1.56–1.64 Å
O ×1; neighbours 2 P at 1.56–1.63 Å
O ×1; neighbours 1 P at 1.47 Å, 1 Fe at 1.98 Å
O ×1; neighbours 1 P at 1.50 Å, 1 Fe at 1.93 Å
O ×1; neighbours 2 P at 1.59 Å
O ×1; neighbours 1 P at 1.51 Å, 1 Li at 2.23 Å
O ×1; neighbours 1 P at 1.55 Å
O ×1; neighbours 1 P at 1.50 Å, 1 Fe at 1.95 Å
O ×1; neighbours 1 P at 1.46 Å, 1 Li at 1.89 Å
O ×1; neighbours 1 P at 1.47 Å, 2 Li at 2.08–2.27 Å
O ×1; neighbours 1 P at 1.46 Å, 1 Li at 2.00 Å
O ×1; neighbours 1 P at 1.49 Å, 1 Fe at 1.96 Å
O ×1; neighbours 2 P at 1.55–1.62 Å
O ×1; neighbours 2 P at 1.56–1.61 Å
O ×1; neighbours 1 P at 1.46 Å, 2 Li at 1.96–2.23 Å
Volume 414.0 Å³ per formula unit, formation energy -7194 kJ/mol


## Crystal structures of Li2Mn3FeO8 (±7 meV/atom)

a) Cm, 136.2 Å³ per formula unit, relative energy 26 meV/atom
   Li: 4 to 6 O at 1.91–2.08 Å
   Mn: 6 O at 1.83–2.19 Å, 0 to 1 Mn at 2.77 Å
   Fe: 4 O at 1.87–1.93 Å
   O: 2 to 3 Mn at 1.83–2.19 Å, 0 to 2 Li at 1.91–2.08 Å, 0 to 1 Fe at 1.87–1.93 Å

b) R-3m, 136.8 Å³ per formula unit, relative energy 5 meV/atom
   Li: 4 O at 1.92–2.04 Å
   Mn: 6 O at 1.92–1.94 Å
   Fe: 6 O at 2.01 Å
   O: 2 to 3 Mn at 1.92–1.94 Å, 1 Li at 1.92–2.04 Å, 0 to 1 Fe at 2.01 Å

c) P4_332, 136.3 Å³ per formula unit, relative energy 0 meV/atom
   Li: 4 O at 1.94 Å
   Mn: 6 O at 1.91–1.93 Å
   Fe: 6 O at 2.03 Å
   O: 2 to 3 Mn at 1.91–1.93 Å, 1 Li at 1.94 Å, 0 to 1 Fe at 2.03 Å


## Crystal structures of NaMnFeP2O8

a) P1, 176.5 Å³ per formula unit, relative energy 358 meV/atom; a = 8.581 Å, b = 10.869 Å, c = 12.753 Å, α = 65.7 °, β = 89.1 °, γ = 78.4 °
   Na: 5 to 6 O at 2.20–3.05 Å
   Mn: 4 to 5 O at 1.66–2.19 Å
   Fe: 4 to 6 O at 1.67–2.51 Å
   P: 3 to 4 O at 1.47–1.66 Å
   O: 0 to 2 P at 1.47–1.66 Å, 0 to 2 Mn at 1.66–2.19 Å, 0 to 2 Fe at 1.67–2.51 Å, 0 to 2 Na at 2.20–3.05 Å
b) P-1, 145.8 Å³ per formula unit, relative energy 0 meV/atom; a = 9.194 Å, b = 9.215 Å, c = 11.924 Å, α = 68.9 °, β = 68.5 °, γ = 85.6 °
   Na: 7 to 8 O at 2.28–2.97 Å
   Mn: 6 O at 2.06–2.31 Å
   Fe: 6 O at 1.92–2.25 Å
   P: 4 O at 1.51–1.57 Å
   O: 1 P at 1.51–1.57 Å, 0 to 2 Fe at 1.92–2.25 Å, 0 to 2 Mn at 2.06–2.31 Å, 0 to 2 Na at 2.28–2.97 Å


## Crystal structures of Mn5Fe4O12 (±14 kJ/mol)

A) P1, 230.0 Å³ per formula unit, energy above the lowest 5.7 kJ/mol; a = 6.036 Å, b = 6.053 Å, c = 13.270 Å, α = 103.0 °, β = 102.7 °, γ = 90.0 °
   Mn: 4 to 6 O at 1.92–2.19 Å
   Fe: 6 O at 1.98–2.06 Å
   O: 1 to 3 Mn at 1.92–2.19 Å, 1 to 3 Fe at 1.98–2.06 Å
B) P-1, 230.3 Å³ per formula unit, energy above the lowest 0.0 kJ/mol; a = 5.922 Å, b = 6.042 Å, c = 14.725 Å, α = 91.6 °, β = 90.3 °, γ = 119.0 °
   Mn: 4 to 6 O at 1.92–2.21 Å
   Fe: 6 O at 1.98–2.06 Å
   O: 1 to 3 Mn at 1.92–2.21 Å, 1 to 3 Fe at 1.98–2.06 Å